Li4SbTe3O12 polymorphs (computed, machine-learned potential, ±3 kcal/mol)

1) P2, 231.7 Å³ per formula unit, energy above the lowest 0.0 kcal/mol; a = 5.040 Å, b = 9.067 Å, c = 5.101 Å, β = 96.4 °
   Li: 4 O at 1.91–2.19 Å
   Sb: 6 O at 1.94–2.05 Å
   Te: 4 to 6 O at 1.86–2.21 Å
   O: 0 to 1 Sb at 1.94–2.05 Å, 1 to 2 Li at 1.91–2.19 Å, 1 to 2 Te at 1.86–2.21 Å
2) P1, 216.3 Å³ per formula unit, energy above the lowest 11.1 kcal/mol; a = 5.168 Å, b = 5.535 Å, c = 7.603 Å, α = 96.0 °, β = 90.0 °, γ = 90.1 °
   Li: 5 to 6 O at 1.93–2.47 Å
   Sb: 6 O at 1.96–2.13 Å
   Te: 6 O at 1.87–2.31 Å
   O: 1 to 2 Te at 1.87–2.31 Å, 1 to 2 Li at 1.93–2.47 Å, 0 to 1 Sb at 1.96–2.13 Å

---

Li4ScFe3Si8O24 polymorphs (±6 kcal/mol)

1) P1, 417.5 Å³ per formula unit, energy above the lowest 0.2 kcal/mol
   Li: 4 O at 2.00–2.13 Å
   Sc: 6 O at 1.99–2.19 Å
   Fe: 6 O at 1.91–2.16 Å
   Si: 4 O at 1.59–1.64 Å
   O: 1 to 2 Si at 1.59–1.64 Å, 0 to 1 Li at 2.00–2.13 Å, 0 to 1 Sc at 1.99–2.19 Å, 0 to 2 Fe at 1.91–2.16 Å

2) P2, 417.5 Å³ per formula unit, energy above the lowest 0.0 kcal/mol
   Li: 4 O at 2.00–2.11 Å
   Sc: 6 O at 2.00–2.19 Å
   Fe: 6 O at 1.91–2.15 Å
   Si: 4 O at 1.59–1.64 Å
   O: 1 to 2 Si at 1.59–1.64 Å, 0 to 1 Sc at 2.00–2.19 Å, 0 to 1 Li at 2.00–2.11 Å, 0 to 2 Fe at 1.91–2.15 Å